Lowest-energy products of mixtures of solids, 0 K (computed, from a machine-learned potential)

Pm2O3 + Ac2O3: no products of lower energy found
AlI3 + AsI3: no products of lower energy found
Nd2S3 + Sb2S3: no products of lower energy found
Nb2O5 + TcO2: no products of lower energy found
6 IrSe2 + 3 P2Se5 -> 19 Se + 3 IrP2 + Ir3Se8   -68 ± 30 kcal/mol
9 La2O3 + 5 Sb2O3 -> 4 Sb + 6 La3SbO7   -191 ± 18 kcal/mol
RhF3 + PrF3: no products of lower energy found
CrF3 + VF5: no products of lower energy found


BiCl3 + Ru: no products of lower energy found

HoI3 + ThI4: no products of lower energy found

PdS + MoS2: no products of lower energy found

NaCl + TcCl4: no products of lower energy found

PbCl2 + PmCl3: no products of lower energy found

TiI4 + TlI3: no products of lower energy found


Rb2Se + PdSe = Rb2PdSe2
Formation energies (kcal/mol): Rb2Se -86.43; PdSe -17.89; Rb2PdSe2 -119.79.
ΔE = 1×(-119.79) − 1×(-86.43) − 1×(-17.89) ≈ -15 ± 3 kcal/mol

MgSe + Tb = Mg + TbSe
Formation energies (kcal/mol): MgSe -70; Tb 0; Mg 0; TbSe -95.
ΔE = 1×(0) + 1×(-95) − 1×(-70) − 1×(0) = -25 ± 3 kcal/mol

XeF6 + GaF3: no products of lower energy found

PtS2 + Tm2S3: no products of lower energy found